## Crystal structures (computed, from a machine-learned potential, ±0.7 kcal/mol per atom)

MgV4As2O13
Space group P1 (No. 1), 20 atoms in the conventional cell
Cell: a = 5.076 Å, b = 5.255 Å, c = 8.959 Å, α = 79.85 °, β = 87.08 °, γ = 81.61 °
Mg ×1 at 0.4351 0.2580 0.4551; neighbours 6 O at 1.96–2.20 Å
V ×1 at 0.8830 0.0348 0.6528; neighbours 5 O at 1.68–2.14 Å
V ×1 at 0.2592 0.3928 0.7204; neighbours 6 O at 1.92–2.15 Å
V ×1 at 0.0122 0.2698 0.3045; neighbours 6 O at 1.82–2.13 Å
V ×1 at 0.5093 0.5572 0.0636; neighbours 6 O at 1.64–2.31 Å
As ×1 at 0.5830 0.7702 0.3990; neighbours 4 O at 1.65–1.73 Å
As ×1 at 0.9675 0.9991 0.0034; neighbours 4 O at 1.65–1.73 Å
O ×1 at 0.5255 0.1081 0.6859; neighbours 2 V at 1.82–1.92 Å, 1 Mg at 2.13 Å
O ×1 at 0.0579 0.7354 0.6892; neighbours 2 V at 1.68–1.92 Å
O ×1 at 0.0674 0.2940 0.5354; neighbours 3 V at 1.90–2.14 Å, 1 Mg at 1.96 Å
O ×1 at 0.3058 0.4241 0.2411; neighbours 2 V at 1.82–1.93 Å, 1 Mg at 2.06 Å
O ×1 at 0.4112 0.4572 0.9148; neighbours 2 V at 1.64–2.04 Å
O ×1 at 0.7425 0.5982 0.2713; neighbours 1 As at 1.68 Å, 2 V at 2.03–2.31 Å
O ×1 at 0.8283 0.2167 0.1149; neighbours 1 As at 1.70 Å, 2 V at 2.06–2.23 Å
O ×1 at 0.2785 0.8918 0.0558; neighbours 1 As at 1.66 Å, 1 V at 1.96 Å
O ×1 at 0.9922 0.1848 0.8247; neighbours 1 As at 1.73 Å, 2 V at 1.96–1.99 Å
O ×1 at 0.7680 0.0053 0.4311; neighbours 1 As at 1.73 Å, 1 Mg at 2.02 Å, 2 V at 2.13 Å
O ×1 at 0.2913 0.9464 0.3594; neighbours 1 As at 1.65 Å, 1 V at 2.05 Å, 1 Mg at 2.20 Å
O ×1 at 0.5363 0.5495 0.5511; neighbours 1 As at 1.66 Å, 1 Mg at 2.02 Å, 1 V at 2.15 Å
O ×1 at 0.7906 0.7715 0.9762; neighbours 1 As at 1.65 Å, 1 V at 1.99 Å
Volume 232.6 Å³ per formula unit, formation energy -969 kcal/mol

---

K2Hg6S7
Space group P-42_1m (No. 113), 30 atoms in the conventional cell
Cell: a = 13.727 Å, c = 4.057 Å
K ×4 at 0.3294 0.1706 0.2339; neighbours 7 S at 3.25–3.61 Å
Hg ×4 at 0.9015 0.5985 0.2649; neighbours 3 S at 2.35–2.99 Å
Hg ×8 at 0.8405 0.0676 0.2385; neighbours 4 S at 2.47–2.70 Å
S ×8 at 0.9643 0.1983 0.2536; neighbours 3 Hg at 2.47–2.56 Å, 2 K at 3.25–3.32 Å
S ×4 at 0.8130 0.6870 0.6611; neighbours 4 Hg at 2.35–2.99 Å, 2 K at 3.26–3.61 Å
S ×2 at 0.5000 0.0000 0.0780; neighbours 2 Hg at 2.36 Å, 2 K at 3.37 Å
Volume 382.2 Å³ per formula unit, formation energy -181 kcal/mol

---

Tl3GeF7
Space group P2_1 (No. 4), 22 atoms in the conventional cell
Cell: a = 5.837 Å, b = 8.630 Å, c = 7.665 Å, β = 90.41 °
Tl ×2 at 0.4939 0.2937 0.5643; neighbours 6 F at 2.44–2.98 Å
Tl ×2 at 0.5046 0.7204 0.9514; neighbours 6 F at 2.48–2.97 Å
Tl ×2 at 0.9760 0.9959 0.7455; neighbours 4 F at 2.51–3.01 Å
Ge ×2 at 0.9978 0.5103 0.7518; neighbours 6 F at 1.79 Å
F ×2 at 0.2210 0.9392 0.1064; neighbours 1 Ge at 1.79 Å, 2 Tl at 2.78–2.94 Å
F ×2 at 0.7799 0.0822 0.3870; neighbours 1 Ge at 1.79 Å, 2 Tl at 2.83–2.98 Å
F ×2 at 0.2192 0.0779 0.3961; neighbours 1 Ge at 1.79 Å, 2 Tl at 2.77–2.98 Å
F ×2 at 0.2122 0.4419 0.9018; neighbours 1 Ge at 1.79 Å, 3 Tl at 2.76–2.97 Å
F ×2 at 0.0049 0.3306 0.6354; neighbours 1 Ge at 1.79 Å, 2 Tl at 2.93–3.01 Å
F ×2 at 0.9927 0.6919 0.8659; neighbours 1 Ge at 1.79 Å, 2 Tl at 2.78–2.94 Å
F ×2 at 0.5642 0.9157 0.7193; neighbours 3 Tl at 2.44–2.51 Å
Volume 193.1 Å³ per formula unit, formation energy -572 kcal/mol

---

Lu3Al2Ga3O12
Space group Ia-3d (No. 230), 160 atoms in the conventional cell
Cell: a = 12.011 Å
Lu ×24 at 0.3750 0.0000 0.7500; neighbours 8 O at 2.30–2.38 Å
Al ×16 at 0.7500 0.2500 0.2500; neighbours 6 O at 1.91 Å
Ga ×24 at 0.7500 0.3750 0.5000; neighbours 4 O at 1.83 Å
O ×96 at 0.9454 0.1473 0.4734; neighbours 1 Ga at 1.83 Å, 1 Al at 1.91 Å, 2 Lu at 2.30–2.38 Å
Volume 216.6 Å³ per formula unit, formation energy -1509 kcal/mol
Same arrangement of atoms: Co3Al2Si3O12, Li3Co2Ge3O12, Li3Nd3W2O12, Al2W3Si3O12

## Crystal structure (±0.03 eV per atom)

### AgCrZrS4
Space group P-1 (No. 2), 28 atoms in the conventional cell
Cell: a = 6.350 Å, b = 7.226 Å, c = 12.105 Å, α = 97.93 °, β = 93.80 °, γ = 90.26 °
Zr ×2 at 0.2578 0.6948 0.2741; neighbours 6 S at 2.37–2.87 Å
Zr ×2 at 0.7435 0.8577 0.9838; neighbours 6 S at 2.44–2.69 Å
Cr ×2 at 0.2205 0.5667 0.7450; neighbours 6 S at 2.30–2.64 Å
Cr ×2 at 0.2102 0.0546 0.7429; neighbours 6 S at 2.30–2.55 Å
Ag ×2 at 0.3290 0.2404 0.4310; neighbours 4 S at 2.45–2.57 Å
Ag ×2 at 0.6989 0.4005 0.9949; neighbours 6 S at 2.59–2.93 Å
S ×2 at 0.9236 0.6672 0.1314; neighbours 2 Cr at 2.53–2.61 Å, 2 Zr at 2.61–2.64 Å, 2 Ag at 2.70–2.93 Å
S ×2 at 0.9234 0.1464 0.1226; neighbours 2 Cr at 2.51–2.64 Å, 2 Zr at 2.55–2.69 Å, 1 Ag at 2.88 Å
S ×2 at 0.3165 0.7872 0.6373; neighbours 2 Cr at 2.30 Å, 1 Ag at 2.45 Å
S ×2 at 0.3626 0.2867 0.6456; neighbours 2 Cr at 2.41 Å, 1 Zr at 2.53 Å, 1 Ag at 2.57 Å
S ×2 at 0.1002 0.9615 0.3702; neighbours 1 Cr at 2.32 Å, 1 Zr at 2.37 Å, 1 Ag at 2.48 Å
S ×2 at 0.0872 0.4800 0.3707; neighbours 1 Cr at 2.32 Å, 1 Zr at 2.37 Å, 1 Ag at 2.47 Å
S ×2 at 0.5444 0.0884 0.8731; neighbours 1 Cr at 2.55 Å, 3 Zr at 2.57–2.87 Å, 1 Ag at 2.66 Å
S ×2 at 0.5730 0.6120 0.8477; neighbours 2 Zr at 2.44–2.75 Å, 1 Cr at 2.49 Å, 2 Ag at 2.59–2.67 Å
Volume 137.2 Å³ per formula unit, formation energy -6.67 eV per formula unit